Relaxed crystal structures (computed, from a machine-learned potential, ±6 kJ/mol per atom)

TlPrP2S7
Space group P2_1/c (No. 14), 44 atoms in the conventional cell
Cell: a = 9.593 Å, b = 12.235 Å, c = 8.978 Å, β = 90.38 °
Pr ×4 at 0.8555 0.3580 0.6068
Tl ×4 at 0.3967 0.1898 0.8724
P ×4 at 0.8115 0.9609 0.7998
P ×4 at 0.7222 0.4011 0.9771
S ×4 at 0.7467 0.9429 0.5761
S ×4 at 0.8506 0.8035 0.8544
S ×4 at 0.6582 0.0209 0.9286
S ×4 at 0.9806 0.0595 0.8176
S ×4 at 0.6242 0.2053 0.6118
S ×4 at 0.6250 0.4450 0.7885
S ×4 at 0.9107 0.3356 0.9288
Volume 263.4 Å³ per formula unit, formation energy -935 kJ/mol

---

PrSi2P6
Space group Cmc2_1 (No. 36), 144 atoms in the conventional cell
Cell: a = 10.084 Å, b = 27.854 Å, c = 10.254 Å
Pr ×4 at 0.0000 0.6893 0.7394
Pr ×4 at 0.5000 0.9196 0.6483
Pr ×4 at 0.5000 0.7337 0.7583
Pr ×4 at 0.5000 0.5410 0.2234
Si ×8 at 0.8239 0.8348 0.8647
Si ×8 at 0.8296 0.8215 0.5307
Si ×8 at 0.6600 0.5806 0.8248
Si ×8 at 0.8302 0.5664 0.5050
P ×8 at 0.7938 0.7573 0.8315
P ×8 at 0.6545 0.8533 0.0012
P ×4 at 0.5000 0.6567 0.5031
P ×4 at 0.5000 0.5415 0.9278
P ×8 at 0.6640 0.7672 0.5330
P ×8 at 0.6538 0.5458 0.6248
P ×4 at 0.0000 0.5762 0.7858
P ×4 at 0.5000 0.7285 0.0459
P ×4 at 0.0000 0.5306 0.6104
P ×8 at 0.7959 0.8788 0.6822
P ×8 at 0.8403 0.5428 0.9032
P ×4 at 0.5000 0.8446 0.8511
P ×4 at 0.5000 0.5776 0.5021
P ×4 at 0.5000 0.8197 0.5206
P ×8 at 0.6997 0.9712 0.8166
P ×8 at 0.7031 0.6570 0.8199
Volume 180.0 Å³ per formula unit, formation energy -454 kJ/mol

---

PrSiP3
Space group Pna2_1 (No. 33), 40 atoms in the conventional cell
Cell: a = 5.792 Å, b = 25.184 Å, c = 5.659 Å
Pr ×4 at 0.5248 0.9112 0.7543
Pr ×4 at 0.0275 0.9026 0.2535
Si ×4 at 0.4440 0.7946 0.3389
Si ×4 at 0.1154 0.7916 0.8357
P ×4 at 0.8120 0.9977 0.4587
P ×4 at 0.1898 0.0022 0.5548
P ×4 at 0.0201 0.8738 0.7505
P ×4 at 0.5314 0.8769 0.2514
P ×4 at 0.0769 0.7851 0.2299
P ×4 at 0.4856 0.7895 0.7324
Volume 103.2 Å³ per formula unit, formation energy -392 kJ/mol

---

PrUP2
Space group P4/mmm (No. 123), 4 atoms in the conventional cell
Cell: a = 4.057 Å, c = 5.728 Å
Pr ×1 at 0.5000 0.5000 0.5000
U ×1 at 0.0000 0.0000 0.0000
P ×1 at 0.5000 0.5000 0.0000
P ×1 at 0.0000 0.0000 0.5000
Volume 94.3 Å³ per formula unit, formation energy -587 kJ/mol
Same arrangement of atoms: ZrTiC2, DyErTe2, HfZrC2, Ce2SbTe

---

Pr2UP3
Space group Immm (No. 71), 12 atoms in the conventional cell
Cell: a = 4.076 Å, b = 5.770 Å, c = 12.274 Å
Pr ×4 at 0.0000 0.5000 0.6679
U ×2 at 0.0000 0.5000 0.0000
P ×2 at 0.5000 0.5000 0.5000
P ×4 at 0.0000 0.0000 0.6586
Volume 144.3 Å³ per formula unit, formation energy -930 kJ/mol

---

PtP2
Space group Pa-3 (No. 205), 12 atoms in the conventional cell
Cell: a = 5.684 Å
P ×8 at 0.3891 0.3891 0.3891
Pt ×4 at 0.0000 0.0000 0.0000
Volume 45.9 Å³ per formula unit, formation energy -213 kJ/mol
Same arrangement of atoms: ZnSe2, MnSe2, RuS2, CuS2

---

PtP
Space group P6_3mc (No. 186), 4 atoms in the conventional cell
Cell: a = 3.285 Å, c = 7.384 Å
P ×2 at 0.6667 0.3333 0.5243
Pt ×2 at 0.6667 0.3333 0.8507
Volume 34.5 Å³ per formula unit, formation energy -34 kJ/mol
Same arrangement of atoms: WN

---

Pt5P2
Space group C2/c (No. 15), 28 atoms in the conventional cell
Cell: a = 10.742 Å, b = 5.360 Å, c = 7.427 Å, β = 99.29 °
P ×8 at 0.3408 0.9050 0.2256
Pt ×8 at 0.1192 0.2734 0.9673
Pt ×8 at 0.1434 0.2255 0.5919
Pt ×4 at 0.5000 0.3927 0.7500
Volume 105.5 Å³ per formula unit, formation energy -231 kJ/mol